Crystal structures (calculated, from a machine-learned potential, ±3 kJ/mol per atom)

Li3Cu2P5O16
Space group P2/c (No. 13), 52 atoms in the conventional cell
Cell: a = 4.994 Å, b = 6.866 Å, c = 17.351 Å, β = 91.31 °
Li ×4 at 0.2310 0.3234 0.9636
Li ×2 at 0.0000 0.0194 0.2500
Cu ×4 at 0.7603 0.1703 0.0880
P ×4 at 0.7175 0.8735 0.4111
P ×4 at 0.7752 0.4643 0.3762
P ×2 at 0.5000 0.2427 0.2500
O ×4 at 0.8758 0.8038 0.4824
O ×4 at 0.5730 0.9144 0.0711
O ×4 at 0.3978 0.3810 0.0635
O ×4 at 0.0718 0.5556 0.8902
O ×4 at 0.8611 0.9795 0.8636
O ×4 at 0.7039 0.3179 0.8565
O ×4 at 0.3275 0.8695 0.8030
O ×4 at 0.7005 0.6180 0.7933
Volume 297.4 Å³ per formula unit, formation energy -5750 kJ/mol

Yb2Br2F
Space group P1 (No. 1), 5 atoms in the conventional cell
Cell: a = 3.842 Å, b = 3.842 Å, c = 15.980 Å, α = 86.87 °, β = 86.27 °, γ = 90.00 °
Yb ×1 at 0.5236 0.0200 0.9129
Yb ×1 at 0.9764 0.4802 0.0872
Br ×1 at 0.4531 0.9606 0.1732
Br ×1 at 0.0469 0.5394 0.8267
F ×1 at 0.5000 0.4999 1.0000
Volume 235.0 Å³ per formula unit, formation energy -1145 kJ/mol